Average Li voltages between lowest structures, 0 K (computed)

composition without Li,step,Li per unit of it,voltage against Li metal (V),± (V)
Ta3O8,Li7Ta24O64 to LiTa3O8,0.88 to 1,7.39,0.7
Ta3O8,LiTa3O8 to Li5Ta12O32,1 to 1.25,0.02,0.3
TiO2,TiO2 to LiTi2O4,0 to 0.5,1.87,0.13
TiO2,LiTi2O4 to LiTiO2,0.5 to 1,1.55,0.13
TiP2O7,TiP2O7 to LiTiP2O7,0 to 1,2.90,0.14